Relaxed crystal structure (computed, from a machine-learned potential, ±0.04 eV per atom)

### Rb2LiPuCl4O2
Space group C2/m (No. 12), 20 atoms in the conventional cell
Cell: a = 13.049 Å, b = 7.340 Å, c = 5.517 Å, β = 105.69 °
Rb ×4; neighbours 1 O at 2.85 Å, 6 Cl at 3.22–3.93 Å
Li ×2; neighbours 4 Cl at 2.40 Å
Pu ×2; neighbours 2 O at 1.80 Å, 4 Cl at 2.79 Å
Cl ×8; neighbours 1 Li at 2.40 Å, 1 Pu at 2.79 Å, 3 Rb at 3.22–3.93 Å
O ×4; neighbours 1 Pu at 1.80 Å, 1 Rb at 2.85 Å
Volume 254.4 Å³ per formula unit, formation energy −23.38 eV per formula unit